Relaxed crystal structures (computed, from a machine-learned potential, ±0.7 kcal/mol per atom)

### EuBr2
Space group P4/n (No. 85), 30 atoms in the conventional cell
Cell: a = 11.454 Å, c = 7.028 Å
Eu ×2; neighbours 8 Br at 3.10 Å
Eu ×8; neighbours 8 Br at 3.07–3.44 Å
Br ×2; neighbours 4 Eu at 3.07 Å
Br ×2; neighbours 4 Eu at 3.07 Å
Br ×8; neighbours 4 Eu at 3.10–3.26 Å
Br ×8; neighbours 4 Eu at 3.10–3.44 Å
Volume 92.2 Å³ per formula unit, formation energy -167 kcal/mol
Same arrangement of atoms: ZrO2, SrBr2, USe2

### AgAuO2
Space group I4_122 (No. 98), 16 atoms in the conventional cell
Cell: a = 4.715 Å, c = 10.543 Å
Ag ×4; neighbours 4 O at 2.24 Å
Au ×4; neighbours 4 O at 2.02 Å
O ×8; neighbours 2 Au at 2.02 Å, 2 Ag at 2.24 Å
Volume 58.6 Å³ per formula unit, formation energy -4 kcal/mol

### CuPr2Ge2O8
Space group Cm (No. 8), 52 atoms in the conventional cell
Cell: a = 9.754 Å, b = 15.366 Å, c = 5.142 Å, β = 121.19 °
Pr ×4; neighbours 8 O at 2.30–2.83 Å
Pr ×4; neighbours 8 O at 2.35–2.79 Å
Cu ×4; neighbours 5 O at 1.88–2.47 Å
Ge ×2; neighbours 4 O at 1.76 Å
Ge ×4; neighbours 5 O at 1.76–1.96 Å
Ge ×2; neighbours 4 O at 1.75–1.78 Å
O ×4; neighbours 1 Ge at 1.76 Å, 2 Pr at 2.43–2.52 Å, 1 Cu at 2.47 Å
O ×4; neighbours 1 Ge at 1.77 Å, 1 Cu at 1.98 Å, 2 Pr at 2.63–2.83 Å
O ×2; neighbours 1 Ge at 1.75 Å, 2 Pr at 2.35 Å
O ×4; neighbours 1 Ge at 1.78 Å, 1 Cu at 1.97 Å, 2 Pr at 2.50 Å
O ×4; neighbours 2 Ge at 1.78–1.96 Å, 2 Pr at 2.74–2.79 Å
O ×2; neighbours 1 Ge at 1.76 Å, 2 Pr at 2.35 Å
O ×2; neighbours 1 Ge at 1.75 Å, 2 Pr at 2.37 Å
O ×4; neighbours 1 Ge at 1.78 Å, 1 Cu at 2.09 Å, 2 Pr at 2.43–2.47 Å
O ×2; neighbours 1 Ge at 1.76 Å, 2 Pr at 2.35 Å
O ×4; neighbours 1 Cu at 1.88 Å, 1 Ge at 1.95 Å, 2 Pr at 2.30–2.39 Å
Volume 164.8 Å³ per formula unit, formation energy -782 kcal/mol